Crystal structure (computed, ±0.03 eV/atom)

KSbP2S6
Space group P2_1 (No. 4), 20 atoms in the conventional cell
Cell: a = 6.547 Å, b = 7.623 Å, c = 9.636 Å, β = 91.89 °
K ×2 at 0.3072 0.4435 0.9935; neighbours 9 S at 3.19–3.53 Å
Sb ×2 at 0.1823 0.7320 0.5167; neighbours 4 S at 2.54–2.84 Å
P ×2 at 0.2025 0.9326 0.8058; neighbours 3 S at 1.96–2.06 Å, 1 P at 2.22 Å
P ×2 at 0.6905 0.6499 0.3261; neighbours 3 S at 1.99–2.07 Å, 1 P at 2.22 Å
S ×2 at 0.0579 0.3579 0.3058; neighbours 1 P at 2.06 Å, 1 Sb at 2.55 Å, 1 K at 3.53 Å
S ×2 at 0.3316 0.0353 0.4798; neighbours 1 P at 2.07 Å, 1 Sb at 2.54 Å
S ×2 at 0.5892 0.2441 0.2283; neighbours 1 P at 2.02 Å, 1 Sb at 2.84 Å, 2 K at 3.22–3.25 Å
S ×2 at 0.9098 0.8417 0.3268; neighbours 1 P at 2.05 Å, 1 Sb at 2.65 Å, 1 K at 3.44 Å
S ×2 at 0.8294 0.5199 0.0047; neighbours 1 P at 1.96 Å, 3 K at 3.19–3.47 Å
S ×2 at 0.4254 0.7363 0.2458; neighbours 1 P at 1.99 Å, 2 K at 3.34–3.37 Å
Volume 240.3 Å³ per formula unit, formation energy -0.574 eV/atom

Crystal structures (±3 kJ/mol per atom)

CdSc2S4
Space group Fd-3m (No. 227), 56 atoms in the conventional cell, origin choice 2
Cell: a = 10.710 Å
Sc ×16 at 0.0000 0.0000 0.5000; neighbours 6 S at 2.57 Å
Cd ×8 at 0.1250 0.6250 0.6250; neighbours 4 S at 2.51 Å
S ×32 at 0.9899 0.7601 0.4899; neighbours 1 Cd at 2.51 Å, 3 Sc at 2.57 Å
Volume 153.5 Å³ per formula unit, formation energy -1241 kJ/mol

NaScB2O5
Space group P2_1/c (No. 14), 36 atoms in the conventional cell
Cell: a = 7.184 Å, b = 9.752 Å, c = 5.881 Å, β = 108.34 °
Na ×4 at 0.2833 0.4153 0.8073; neighbours 7 O at 2.32–2.78 Å
Sc ×4 at 0.7455 0.1726 0.2885; neighbours 6 O at 2.03–2.13 Å
B ×4 at 0.4073 0.3799 0.3361; neighbours 3 O at 1.35–1.41 Å
B ×4 at 0.0516 0.0916 0.7627; neighbours 3 O at 1.34–1.41 Å
O ×4 at 0.7720 0.6660 0.6411; neighbours 2 B at 1.41 Å, 2 Na at 2.50–2.66 Å
O ×4 at 0.5804 0.5031 0.7796; neighbours 1 B at 1.35 Å, 1 Sc at 2.08 Å, 2 Na at 2.35–2.45 Å
O ×4 at 0.5623 0.2926 0.4309; neighbours 1 B at 1.37 Å, 2 Sc at 2.12 Å, 1 Na at 2.78 Å
O ×4 at 0.1167 0.6663 0.8343; neighbours 1 B at 1.37 Å, 2 Sc at 2.10–2.13 Å, 1 Na at 2.75 Å
O ×4 at 0.9507 0.0457 0.2322; neighbours 1 B at 1.34 Å, 1 Sc at 2.03 Å, 1 Na at 2.32 Å
Volume 97.8 Å³ per formula unit, formation energy -2641 kJ/mol

Ba10MgMn3V8Cl12O28
Space group P2 (No. 3), 62 atoms in the conventional cell
Cell: a = 13.273 Å, b = 5.658 Å, c = 15.795 Å, β = 113.67 °
Ba ×2 at 0.2639 0.7479 0.4543; neighbours 7 O at 2.69–3.19 Å, 4 Cl at 3.15–3.28 Å
Ba ×2 at 0.7367 0.2526 0.0451; neighbours 7 O at 2.70–3.20 Å, 4 Cl at 3.17–3.27 Å
Ba ×2 at 0.2727 0.2513 0.2301; neighbours 7 O at 2.72–3.18 Å, 4 Cl at 3.17–3.32 Å
Ba ×2 at 0.7293 0.7483 0.2721; neighbours 7 O at 2.73–3.20 Å, 4 Cl at 3.19–3.29 Å
Ba ×1 at 0.0000 0.2556 0.5000; neighbours 4 O at 2.84–2.89 Å, 8 Cl at 3.29–3.45 Å
Ba ×1 at 0.0000 0.7448 0.0000; neighbours 4 O at 2.83–2.89 Å, 8 Cl at 3.29–3.46 Å
Mg ×1 at 0.5000 0.2501 0.5000; neighbours 6 O at 2.03–2.17 Å
Mn ×2 at 0.0003 0.0003 0.7501; neighbours 6 Cl at 2.47–2.55 Å
Mn ×1 at 0.5000 0.7500 0.0000; neighbours 6 O at 2.07–2.22 Å
V ×2 at 0.5490 0.2499 0.1564; neighbours 4 O at 1.66–1.79 Å
V ×2 at 0.4528 0.7500 0.3464; neighbours 4 O at 1.66–1.79 Å
V ×2 at 0.7066 0.2503 0.4025; neighbours 4 O at 1.68–1.81 Å
V ×2 at 0.2922 0.7496 0.1000; neighbours 4 O at 1.68–1.82 Å
Cl ×2 at 0.1497 0.2465 0.7361; neighbours 1 Mn at 2.50 Å, 4 Ba at 3.17–3.45 Å
Cl ×2 at 0.8506 0.7536 0.7633; neighbours 1 Mn at 2.50 Å, 4 Ba at 3.15–3.46 Å
Cl ×2 at 0.9979 0.2339 0.8869; neighbours 1 Mn at 2.54 Å, 4 Ba at 3.25–3.39 Å
Cl ×2 at 0.0023 0.7665 0.6130; neighbours 1 Mn at 2.55 Å, 4 Ba at 3.26–3.39 Å
Cl ×2 at 0.8542 0.2478 0.6372; neighbours 1 Mn at 2.47 Å, 4 Ba at 3.17–3.44 Å
Cl ×2 at 0.1460 0.7528 0.8632; neighbours 1 Mn at 2.47 Å, 4 Ba at 3.19–3.43 Å
O ×2 at 0.7924 0.4849 0.4294; neighbours 1 V at 1.69 Å, 3 Ba at 2.69–2.84 Å
O ×2 at 0.2068 0.5145 0.0726; neighbours 1 V at 1.69 Å, 3 Ba at 2.71–2.83 Å
O ×2 at 0.5875 0.4903 0.1110; neighbours 1 V at 1.71 Å, 1 Mn at 2.22 Å, 2 Ba at 2.88–2.91 Å
O ×2 at 0.4170 0.5083 0.3930; neighbours 1 V at 1.71 Å, 1 Mg at 2.17 Å, 2 Ba at 2.91 Å
O ×2 at 0.6237 0.2522 0.2791; neighbours 2 V at 1.79–1.81 Å, 2 Ba at 3.16–3.20 Å
O ×2 at 0.3754 0.7480 0.2236; neighbours 2 V at 1.79–1.82 Å, 2 Ba at 3.14–3.18 Å
O ×2 at 0.5871 0.0088 0.1112; neighbours 1 V at 1.71 Å, 1 Mn at 2.22 Å, 2 Ba at 2.89–2.93 Å
O ×2 at 0.4174 0.9922 0.3929; neighbours 1 V at 1.71 Å, 1 Mg at 2.17 Å, 2 Ba at 2.91–2.93 Å
O ×2 at 0.4148 0.2501 0.1314; neighbours 1 V at 1.66 Å, 2 Ba at 2.70–2.89 Å
O ×2 at 0.5860 0.7497 0.3685; neighbours 1 V at 1.66 Å, 2 Ba at 2.71–2.87 Å
O ×2 at 0.6328 0.2525 0.4673; neighbours 1 V at 1.68 Å, 1 Mg at 2.03 Å, 2 Ba at 3.15–3.19 Å
O ×2 at 0.3649 0.7466 0.0342; neighbours 1 V at 1.68 Å, 1 Mn at 2.07 Å, 2 Ba at 3.14–3.20 Å
O ×2 at 0.7903 0.0137 0.4289; neighbours 1 V at 1.68 Å, 3 Ba at 2.69–2.89 Å
O ×2 at 0.2090 0.9868 0.0729; neighbours 1 V at 1.68 Å, 3 Ba at 2.71–2.89 Å
Volume 1086.3 Å³ per formula unit, formation energy -16760 kJ/mol

CoP6N4O22
Space group Pc (No. 7), 66 atoms in the conventional cell
Cell: a = 11.332 Å, b = 10.143 Å, c = 7.972 Å, β = 100.06 °
Co ×2 at 0.9823 0.1924 0.4675; neighbours 6 O at 1.61–2.21 Å
P ×2 at 0.1196 0.9527 0.7017; neighbours 4 O at 1.47–1.61 Å
P ×2 at 0.8357 0.3576 0.7244; neighbours 4 O at 1.46–1.60 Å
P ×2 at 0.3733 0.9082 0.6993; neighbours 4 O at 1.47–1.65 Å
P ×2 at 0.6330 0.4447 0.8651; neighbours 4 O at 1.45–1.67 Å
P ×2 at 0.1951 0.7457 0.4989; neighbours 4 O at 1.44–1.62 Å
P ×2 at 0.8443 0.3682 0.0931; neighbours 4 O at 1.45–1.60 Å
N ×2 at 0.4206 0.2317 0.6241; neighbours 1 O at 1.07 Å
N ×2 at 0.6693 0.8614 0.8627; neighbours 1 O at 1.07 Å
N ×2 at 0.8437 0.0516 0.9467; neighbours 2 O at 1.22–1.30 Å
N ×2 at 0.2721 0.5407 0.6566; neighbours 1 O at 1.34 Å
O ×2 at 0.2553 0.9952 0.7150; neighbours 2 P at 1.58–1.62 Å
O ×2 at 0.7005 0.3662 0.7250; neighbours 2 P at 1.54–1.66 Å
O ×2 at 0.1026 0.8493 0.5453; neighbours 2 P at 1.57–1.61 Å
O ×2 at 0.8969 0.3579 0.9205; neighbours 2 P at 1.60 Å
O ×2 at 0.0416 0.0681 0.6595; neighbours 1 P at 1.47 Å, 1 Co at 2.01 Å
O ×2 at 0.8837 0.4889 0.6571; neighbours 2 P at 1.57 Å
O ×2 at 0.1091 0.8787 0.8594; neighbours 1 P at 1.49 Å, 1 Co at 1.94 Å
O ×2 at 0.8670 0.2454 0.6267; neighbours 1 P at 1.46 Å, 1 Co at 2.05 Å
O ×2 at 0.3176 0.8206 0.5299; neighbours 2 P at 1.56–1.65 Å
O ×2 at 0.7071 0.3676 0.0361; neighbours 2 P at 1.54–1.67 Å
O ×2 at 0.4611 0.0012 0.6508; neighbours 1 P at 1.47 Å
O ×2 at 0.6781 0.5806 0.8739; neighbours 1 P at 1.47 Å
O ×2 at 0.4047 0.8144 0.8404; neighbours 1 P at 1.47 Å
O ×2 at 0.5098 0.3981 0.8381; neighbours 1 P at 1.45 Å
O ×2 at 0.7404 0.0907 0.9185; neighbours 1 N at 1.22 Å
O ×2 at 0.1984 0.6442 0.6570; neighbours 1 N at 1.34 Å, 1 P at 1.62 Å
O ×2 at 0.1649 0.3148 0.8333; neighbours 1 P at 1.44 Å
O ×2 at 0.8918 0.7299 0.7193; neighbours 1 P at 1.45 Å, 1 Co at 2.21 Å
O ×2 at 0.8541 0.9346 0.8836; neighbours 1 N at 1.30 Å, 1 Co at 1.97 Å
O ×2 at 0.0588 0.3263 0.5095; neighbours 1 Co at 1.61 Å
O ×2 at 0.3287 0.2509 0.6293; neighbours 1 N at 1.07 Å
O ×2 at 0.6387 0.8350 0.7317; neighbours 1 N at 1.07 Å
Volume 451.1 Å³ per formula unit, formation energy -4386 kJ/mol

MgCuSb2O7
Space group P-1 (No. 2), 66 atoms in the conventional cell
Cell: a = 8.156 Å, b = 9.078 Å, c = 10.922 Å, α = 79.31 °, β = 81.56 °, γ = 81.23 °
Mg ×2 at 0.4228 0.1986 0.3946; neighbours 5 O at 1.94–2.30 Å
Mg ×2 at 0.9932 0.4889 0.2072; neighbours 6 O at 2.00–2.55 Å
Mg ×2 at 0.4278 0.8622 0.0570; neighbours 5 O at 1.94–2.47 Å
Cu ×2 at 0.9887 0.8403 0.5114; neighbours 5 O at 1.92–2.30 Å
Cu ×2 at 0.4220 0.5462 0.7357; neighbours 5 O at 1.92–2.16 Å
Cu ×2 at 0.9916 0.1773 0.8450; neighbours 5 O at 1.91–2.29 Å
Sb ×2 at 0.3105 0.2214 0.6852; neighbours 6 O at 1.89–2.03 Å
Sb ×2 at 0.6935 0.1128 0.6495; neighbours 6 O at 1.91–2.01 Å
Sb ×2 at 0.1907 0.1518 0.1396; neighbours 6 O at 1.87–2.07 Å
Sb ×2 at 0.8083 0.1792 0.1945; neighbours 6 O at 1.89–2.11 Å
Sb ×2 at 0.3064 0.5514 0.0159; neighbours 6 O at 1.89–2.04 Å
Sb ×2 at 0.8039 0.5139 0.5262; neighbours 6 O at 1.90–2.07 Å
O ×2 at 0.6507 0.2350 0.0659; neighbours 1 Mg at 1.96 Å, 2 Sb at 1.99–2.04 Å
O ×2 at 0.6557 0.8999 0.7273; neighbours 1 Mg at 1.96 Å, 2 Sb at 2.00 Å
O ×2 at 0.8057 0.9590 0.2368; neighbours 2 Sb at 1.97–2.01 Å, 1 Cu at 2.10 Å
O ×2 at 0.8420 0.3630 0.8586; neighbours 1 Sb at 1.89 Å, 1 Cu at 1.94 Å, 1 Mg at 2.01 Å
O ×2 at 0.5125 0.8763 0.4316; neighbours 2 Sb at 1.99 Å, 1 Mg at 2.01 Å
O ×2 at 0.0055 0.2036 0.2746; neighbours 2 Sb at 2.00–2.02 Å, 1 Cu at 2.30 Å, 1 Mg at 2.55 Å
O ×2 at 0.1998 0.3703 0.0985; neighbours 2 Sb at 1.96–1.98 Å, 1 Mg at 2.18 Å
O ×2 at 0.9968 0.4775 0.3914; neighbours 2 Sb at 1.99–2.02 Å, 1 Mg at 2.00 Å
O ×2 at 0.8055 0.4148 0.1401; neighbours 2 Sb at 2.00–2.11 Å, 1 Mg at 2.04 Å, 1 Cu at 2.16 Å
O ×2 at 0.3526 0.0847 0.0146; neighbours 1 Sb at 1.87 Å, 2 Mg at 1.94–2.01 Å
O ×2 at 0.6508 0.5654 0.3956; neighbours 2 Sb at 1.98–2.02 Å, 1 Cu at 2.10 Å
O ×2 at 0.5115 0.5518 0.0957; neighbours 2 Sb at 2.00 Å, 1 Cu at 2.00 Å
O ×2 at 0.0079 0.8557 0.9419; neighbours 2 Sb at 1.98 Å, 1 Cu at 2.29 Å
O ×2 at 0.1601 0.3086 0.8086; neighbours 1 Sb at 1.89 Å, 1 Cu at 1.91 Å, 1 Mg at 2.05 Å
O ×2 at 0.1935 0.7063 0.4321; neighbours 2 Sb at 1.96–2.00 Å, 1 Cu at 2.09 Å
O ×2 at 0.1887 0.2566 0.5310; neighbours 1 Cu at 1.95 Å, 2 Sb at 2.03–2.07 Å, 1 Mg at 2.30 Å
O ×2 at 0.3512 0.7639 0.6734; neighbours 1 Sb at 1.89 Å, 1 Mg at 1.94 Å, 1 Cu at 1.99 Å
O ×2 at 0.1599 0.9710 0.4806; neighbours 1 Sb at 1.91 Å, 2 Cu at 1.92–1.95 Å
O ×2 at 0.6434 0.5773 0.6570; neighbours 1 Sb at 1.90 Å, 1 Cu at 1.92 Å, 1 Mg at 2.02 Å
O ×2 at 0.4840 0.7948 0.2330; neighbours 2 Sb at 1.98 Å, 1 Mg at 2.00 Å
O ×2 at 0.1776 0.9238 0.2045; neighbours 1 Cu at 1.96 Å, 2 Sb at 1.99–2.07 Å, 1 Mg at 2.47 Å
Volume 129.9 Å³ per formula unit, formation energy -1819 kJ/mol

CaPBrO8
Space group P1 (No. 1), 22 atoms in the conventional cell
Cell: a = 6.050 Å, b = 6.865 Å, c = 10.265 Å, α = 108.27 °, β = 90.25 °, γ = 93.27 °
Ca ×1 at 0.7627 0.1091 0.9867; neighbours 8 O at 2.31–2.93 Å
Ca ×1 at 0.4629 0.6208 0.0145; neighbours 8 O at 2.28–2.98 Å
P ×1 at 0.2604 0.0738 0.9514; neighbours 4 O at 1.50–1.61 Å
P ×1 at 0.9660 0.6556 0.0493; neighbours 4 O at 1.49–1.61 Å
Br ×1 at 0.0990 0.4381 0.4060; neighbours 1 Br at 2.30 Å
Br ×1 at 0.0885 0.7085 0.6057; neighbours 1 Br at 2.30 Å
O ×1 at 0.1562 0.1506 0.1022; neighbours 1 P at 1.61 Å, 1 Ca at 2.61 Å
O ×1 at 0.0675 0.0188 0.8519; neighbours 1 P at 1.50 Å, 1 Ca at 2.31 Å
O ×1 at 0.0642 0.5741 0.8972; neighbours 1 P at 1.61 Å, 1 Ca at 2.65 Å
O ×1 at 0.1604 0.7116 0.1467; neighbours 1 P at 1.49 Å, 1 Ca at 2.28 Å
O ×1 at 0.4161 0.9049 0.9425; neighbours 1 P at 1.52 Å, 2 Ca at 2.32–2.41 Å
O ×1 at 0.4019 0.2698 0.9633; neighbours 1 P at 1.52 Å, 2 Ca at 2.31–2.54 Å
O ×1 at 0.8097 0.8248 0.0575; neighbours 1 P at 1.52 Å, 2 Ca at 2.32–2.41 Å
O ×1 at 0.8224 0.4602 0.0386; neighbours 1 P at 1.53 Å, 2 Ca at 2.31–2.54 Å
O ×1 at 0.6114 0.2209 0.2479; neighbours 1 O at 1.20 Å, 1 Ca at 2.72 Å
O ×1 at 0.5468 0.4759 0.6274; neighbours 1 O at 1.20 Å
O ×1 at 0.6744 0.0778 0.6993; neighbours 1 O at 1.21 Å, 1 Ca at 2.93 Å
O ×1 at 0.6070 0.6733 0.3017; neighbours 1 O at 1.20 Å, 1 Ca at 2.98 Å
O ×1 at 0.8073 0.1241 0.6253; neighbours 1 O at 1.21 Å
O ×1 at 0.5553 0.7575 0.4181; neighbours 1 O at 1.20 Å
O ×1 at 0.5561 0.1198 0.3204; neighbours 1 O at 1.20 Å
O ×1 at 0.6038 0.5302 0.7465; neighbours 1 O at 1.20 Å, 1 Ca at 2.77 Å
Volume 202.0 Å³ per formula unit, formation energy -1440 kJ/mol

Nd3S2Br5
Space group Pnma (No. 62), 40 atoms in the conventional cell
Cell: a = 7.152 Å, b = 22.174 Å, c = 6.798 Å
Nd ×8 at 0.8792 0.3969 0.0531; neighbours 2 S at 2.76–2.78 Å, 6 Br at 2.94–3.50 Å
Nd ×4 at 0.5465 0.7500 0.9460; neighbours 4 S at 2.82 Å, 4 Br at 2.99–3.23 Å
S ×8 at 0.3339 0.8258 0.6952; neighbours 4 Nd at 2.76–2.84 Å
Br ×4 at 0.3323 0.2500 0.6304; neighbours 4 Nd at 2.99–3.50 Å
Br ×8 at 0.9826 0.6195 0.3534; neighbours 3 Nd at 2.94–3.23 Å
Br ×8 at 0.1822 0.0197 0.1636; neighbours 3 Nd at 2.95–3.13 Å
Volume 269.5 Å³ per formula unit, formation energy -2184 kJ/mol

BaSrNdSbO6
Space group P222 (No. 16), 40 atoms in the conventional cell
Cell: a = 8.413 Å, b = 8.449 Å, c = 8.455 Å
Ba ×1 at 0.0000 0.0000 0.5000; neighbours 12 O at 2.89–3.07 Å
Ba ×1 at 0.5000 0.5000 0.0000; neighbours 12 O at 2.90–3.12 Å
Ba ×1 at 0.0000 0.5000 0.0000; neighbours 12 O at 2.72–3.23 Å
Ba ×1 at 0.5000 0.0000 0.0000; neighbours 12 O at 2.74–3.41 Å
Sr ×1 at 0.5000 0.5000 0.5000; neighbours 12 O at 2.57–3.26 Å
Sr ×1 at 0.5000 0.0000 0.5000; neighbours 12 O at 2.61–3.34 Å
Sr ×1 at 0.0000 0.5000 0.5000; neighbours 8 O at 2.64–2.87 Å
Sr ×1 at 0.0000 0.0000 0.0000; neighbours 12 O at 2.56–3.36 Å
Nd ×4 at 0.7505 0.7504 0.2514; neighbours 6 O at 2.27–2.31 Å
Sb ×4 at 0.2490 0.2502 0.7466; neighbours 6 O at 1.98 Å
O ×4 at 0.0191 0.2101 0.7821; neighbours 1 Sb at 1.99 Å, 1 Nd at 2.30 Å, 1 Sr at 2.56 Å, 2 Ba at 2.98–3.07 Å
O ×4 at 0.2867 0.0193 0.7235; neighbours 1 Sb at 1.99 Å, 1 Nd at 2.30 Å, 2 Sr at 2.61–3.36 Å, 2 Ba at 2.95–3.07 Å
O ×4 at 0.2107 0.2696 0.5168; neighbours 1 Sb at 1.98 Å, 1 Nd at 2.27 Å, 3 Sr at 2.64–3.34 Å, 1 Ba at 2.89 Å
O ×4 at 0.4806 0.2850 0.7148; neighbours 1 Sb at 1.99 Å, 1 Nd at 2.31 Å, 2 Sr at 2.57–3.02 Å, 2 Ba at 3.02–3.41 Å
O ×4 at 0.2168 0.4820 0.7619; neighbours 1 Sb at 1.98 Å, 1 Nd at 2.29 Å, 2 Ba at 2.72–3.12 Å, 2 Sr at 2.87–3.26 Å
O ×4 at 0.2793 0.2377 0.9797; neighbours 1 Sb at 1.99 Å, 1 Nd at 2.31 Å, 3 Ba at 2.74–3.23 Å, 1 Sr at 3.10 Å
Volume 150.2 Å³ per formula unit, formation energy -2851 kJ/mol